## Relaxed crystal structures (calculated, machine-learned potential, ±0.05 eV per atom)

### Ca2Rh
Space group Fm-3m (No. 225), 12 atoms in the conventional cell
Cell: a = 6.891 Å
Ca ×8 at 0.2500 0.7500 0.2500
Rh ×4 at 0.0000 0.0000 0.0000
Volume 81.8 Å³ per formula unit, formation energy −0.33 eV per formula unit

---

### Li5Co2MnO8
Space group P1 (No. 1), 16 atoms in the conventional cell
Cell: a = 4.836 Å, b = 4.944 Å, c = 5.631 Å, α = 89.99 °, β = 89.86 °, γ = 70.82 °
Li ×1 at 0.4991 0.5021 0.0031
Li ×1 at 0.0052 0.4985 0.7360
Li ×1 at 0.4943 0.4990 0.4969
Li ×1 at 0.0030 0.4967 0.2625
Li ×1 at 0.0031 0.0055 0.4986
Mn ×1 at 1.0000 0.9986 0.0037
Co ×1 at 0.5049 0.9984 0.7432
Co ×1 at 0.5001 0.9991 0.2533
O ×1 at 0.7465 0.7763 0.9989
O ×1 at 0.2488 0.7781 0.7628
O ×1 at 0.7135 0.7788 0.5045
O ×1 at 0.2447 0.7728 0.2372
O ×1 at 0.2602 0.2167 0.9970
O ×1 at 0.7449 0.2241 0.7646
O ×1 at 0.2785 0.2280 0.5008
O ×1 at 0.7533 0.2275 0.2369
Volume 127.2 Å³ per formula unit, formation energy −30.28 eV per formula unit

---

### Fe4OF8
Space group Cc (No. 9), 52 atoms in the conventional cell
Cell: a = 9.146 Å, b = 5.213 Å, c = 14.528 Å, β = 90.45 °
Fe ×4 at 0.1696 0.5094 0.1779
Fe ×4 at 0.1672 0.5269 0.4793
Fe ×4 at 0.3282 0.9479 0.0273
Fe ×4 at 0.3366 0.0169 0.3196
O ×4 at 0.1923 0.7411 0.0742
F ×4 at 0.4981 0.1326 0.2547
F ×4 at 0.0121 0.6630 0.5771
F ×4 at 0.1898 0.8058 0.7542
F ×4 at 0.3132 0.7234 0.5801
F ×4 at 0.2010 0.1286 0.9223
F ×4 at 0.3265 0.3016 0.4139
F ×4 at 0.3150 0.2971 0.7609
F ×4 at 0.4728 0.0947 0.9217
Volume 173.2 Å³ per formula unit, formation energy −29.87 eV per formula unit

---

### LaFe5H7
Space group Cccm (No. 66), 52 atoms in the conventional cell
Cell: a = 5.809 Å, b = 9.451 Å, c = 8.172 Å
La ×4 at 0.0000 0.5000 0.0000
Fe ×4 at 0.0000 0.0000 0.7500
Fe ×8 at 0.7500 0.7500 0.7651
Fe ×8 at 0.0114 0.8434 0.0000
H ×8 at 0.0000 0.3450 0.7500
H ×16 at 0.8029 0.8981 0.6509
H ×4 at 0.7500 0.7500 0.0000
Volume 112.2 Å³ per formula unit, formation energy −0.84 eV per formula unit

---

### Mg6YBO8
Space group Cm (No. 8), 32 atoms in the conventional cell
Cell: a = 5.863 Å, b = 5.841 Å, c = 10.615 Å, β = 90.12 °
Y ×2 at 0.9882 0.0000 0.0062
Mg ×2 at 0.4914 0.0000 0.9134
Mg ×2 at 0.5111 0.0000 0.5279
Mg ×4 at 0.3078 0.2782 0.3254
Mg ×4 at 0.7366 0.7452 0.7285
B ×2 at 0.0798 0.0000 0.4887
O ×2 at 0.9702 0.0000 0.2076
O ×2 at 0.9813 0.0000 0.7480
O ×2 at 0.5193 0.0000 0.3352
O ×2 at 0.4922 0.0000 0.7263
O ×4 at 0.7397 0.7483 0.9408
O ×4 at 0.1987 0.1987 0.5286
Volume 181.8 Å³ per formula unit, formation energy −44.32 eV per formula unit

---

### KMgScMo2O8
Space group P1 (No. 1), 13 atoms in the conventional cell
Cell: a = 5.403 Å, b = 5.798 Å, c = 6.811 Å, α = 87.19 °, β = 87.91 °, γ = 65.55 °
K ×1 at 0.9977 0.9797 0.5092
Mg ×1 at 0.4299 0.1758 0.8138
Sc ×1 at 0.9996 0.9993 0.0124
Mo ×1 at 0.6513 0.6375 0.7300
Mo ×1 at 0.3411 0.3643 0.2710
O ×1 at 0.1929 0.7019 0.2047
O ×1 at 0.6970 0.1790 0.2191
O ×1 at 0.2059 0.2413 0.0700
O ×1 at 0.3043 0.8905 0.7989
O ×1 at 0.6929 0.6738 0.4820
O ×1 at 0.3134 0.3237 0.5376
O ×1 at 0.7870 0.8484 0.8519
O ×1 at 0.7203 0.3181 0.8299
Volume 194.0 Å³ per formula unit, formation energy −31.05 eV per formula unit

---

### Ce2SmS4
Space group I-42d (No. 122), 28 atoms in the conventional cell
Cell: a = 8.590 Å, c = 8.557 Å
Ce ×8 at 0.3716 0.7500 0.1250
Sm ×4 at 0.5000 0.0000 0.7500
S ×16 at 0.5754 0.1741 0.4472
Volume 157.9 Å³ per formula unit, formation energy −17.30 eV per formula unit

---

### ZnS
Space group P1 (No. 1), 100 atoms in the conventional cell
Cell: a = 12.472 Å, b = 12.743 Å, c = 13.648 Å, α = 96.95 °, β = 97.15 °, γ = 91.75 °
Zn: neighbours 1 to 4 S at 2.22–2.76 Å, 0 to 1 Zn at 2.36–2.48 Å
S: neighbours 2 to 5 Zn at 2.22–2.76 Å, 0 to 1 S at 2.09–2.11 Å
Volume 42.7 Å³ per formula unit, formation energy −1.20 eV per formula unit